# Crystal structures (computed, machine-learned potential, ±5 kJ/mol per atom)

### Tb4CeS7
Space group Cm (No. 8), 24 atoms in the conventional cell
Cell: a = 12.974 Å, b = 3.840 Å, c = 11.623 Å, β = 104.69 °
Tb ×2 at 0.3003 0.0000 0.1845; neighbours 7 S at 2.73–2.92 Å
Tb ×2 at 0.1985 0.5000 0.8128; neighbours 7 S at 2.74–2.94 Å
Tb ×2 at 0.4989 0.5000 0.9974; neighbours 6 S at 2.67–2.76 Å
Tb ×2 at 0.3866 0.5000 0.5832; neighbours 6 S at 2.68–2.83 Å
Ce ×2 at 0.1129 0.0000 0.4193; neighbours 6 S at 2.77–2.90 Å
S ×2 at 0.2619 0.0000 0.6526; neighbours 4 Tb at 2.76–2.93 Å, 1 Ce at 2.90 Å
S ×2 at 0.2486 0.5000 0.3511; neighbours 3 Tb at 2.83–2.92 Å, 2 Ce at 2.85 Å
S ×2 at 0.1567 0.5000 0.0499; neighbours 5 Tb at 2.76–2.94 Å
S ×2 at 0.3409 0.0000 0.9489; neighbours 5 Tb at 2.76–2.92 Å
S ×2 at 0.4540 0.5000 0.2094; neighbours 3 Tb at 2.67–2.73 Å, 1 Ce at 2.77 Å
S ×2 at 0.0439 0.0000 0.7852; neighbours 4 Tb at 2.67–2.74 Å
S ×2 at 0.4969 0.0000 0.5056; neighbours 2 Tb at 2.68 Å, 2 Ce at 2.78 Å
Volume 280.0 Å³ per formula unit, formation energy -2743 kJ/mol

### CeFe4B4
Space group P4_2/n (No. 86), 18 atoms in the conventional cell, origin choice 2
Cell: a = 7.001 Å, c = 3.821 Å
Ce ×2 at 0.2500 0.2500 0.2500; neighbours 12 B at 2.77–3.32 Å, 12 Fe at 2.88–3.56 Å, 2 Ce at 3.82 Å
Fe ×8 at 0.6352 0.1185 0.3567; neighbours 5 B at 2.02–2.37 Å, 6 Fe at 2.44–2.74 Å, 3 Ce at 2.88–3.56 Å
B ×8 at 0.0464 0.5850 0.1446; neighbours 1 B at 1.75 Å, 5 Fe at 2.02–2.37 Å, 3 Ce at 2.77–3.32 Å
Volume 93.7 Å³ per formula unit, formation energy -353 kJ/mol

### Sc2Ru5B4
Space group Pbam (No. 55), 22 atoms in the conventional cell
Cell: a = 8.473 Å, b = 9.963 Å, c = 2.987 Å
Sc ×4 at 0.3425 0.1810 0.5000; neighbours 10 Ru at 2.63–3.13 Å, 5 B at 2.70–2.82 Å, 2 Sc at 2.99 Å
B ×4 at 0.4638 0.5893 0.5000; neighbours 1 B at 1.88 Å, 6 Ru at 2.16–2.28 Å, 2 Sc at 2.75–2.82 Å
B ×4 at 0.3524 0.8988 0.5000; neighbours 6 Ru at 2.19–2.27 Å, 3 Sc at 2.70–2.81 Å
Ru ×4 at 0.1601 0.9520 0.0000; neighbours 6 B at 2.27 Å, 7 Ru at 2.88–2.99 Å, 4 Sc at 3.08–3.13 Å
Ru ×2 at 0.5000 0.0000 0.0000; neighbours 4 B at 2.19 Å, 4 Sc at 2.70 Å, 6 Ru at 2.73–2.99 Å
Ru ×4 at 0.9043 0.7619 0.0000; neighbours 4 B at 2.16–2.23 Å, 4 Sc at 2.63–2.74 Å, 6 Ru at 2.73–2.99 Å
Volume 126.1 Å³ per formula unit, formation energy -657 kJ/mol

### ThSiO4
Space group P2_1/c (No. 14), 24 atoms in the conventional cell
Cell: a = 6.469 Å, b = 6.947 Å, c = 8.042 Å, β = 125.81 °
Th ×4 at 0.8151 0.3459 0.2168; neighbours 10 O at 2.38–3.28 Å
Si ×4 at 0.3098 0.3378 0.1981; neighbours 4 O at 1.62 Å
O ×4 at 0.8237 0.0023 0.2508; neighbours 1 Si at 1.62 Å, 2 Th at 2.40–2.45 Å
O ×4 at 0.6020 0.2861 0.3802; neighbours 1 Si at 1.62 Å, 2 Th at 2.39–2.43 Å
O ×4 at 0.1056 0.3386 0.6111; neighbours 1 Si at 1.63 Å, 3 Th at 2.48–2.79 Å
O ×4 at 0.3458 0.1056 0.5205; neighbours 1 Si at 1.62 Å, 3 Th at 2.38–3.28 Å
Volume 73.3 Å³ per formula unit, formation energy -2162 kJ/mol